# QMn2Si2 (I4/mmm), Q = La, Ce, Pr, Nd, Sm, Gd, Tb, Dy, Ho, Er, Tm, Yb and Lu (computed, ±1.2 kcal/mol per atom)

| compound | a (Å) | c (Å) | volume per formula unit (Å³) | Q–Si distance (Å) | formation energy (kcal/mol) |
| --- | --- | --- | --- | --- | --- |
| LaMn2Si2 | 4.123 | 10.587 | 90.0 | 3.17 | -68 |
| CeMn2Si2 | 3.967 | 10.476 | 82.4 | 3.07 | -74 |
| PrMn2Si2 | 3.982 | 10.525 | 83.4 | 3.09 | -72 |
| NdMn2Si2 | 3.963 | 10.520 | 82.6 | 3.07 | -73 |
| SmMn2Si2 | 3.936 | 10.483 | 81.2 | 3.05 | -74 |
| GdMn2Si2 | 3.918 | 10.446 | 80.2 | 3.03 | -75 |
| TbMn2Si2 | 3.900 | 10.422 | 79.3 | 3.02 | -76 |
| DyMn2Si2 | 3.892 | 10.403 | 78.8 | 3.01 | -76 |
| HoMn2Si2 | 3.882 | 10.399 | 78.3 | 3.00 | -75 |
| ErMn2Si2 | 3.871 | 10.383 | 77.8 | 2.99 | -75 |
| TmMn2Si2 | 3.864 | 10.366 | 77.4 | 2.98 | -74 |
| YbMn2Si2 | 3.871 | 10.382 | 77.8 | 2.99 | -58 |
| LuMn2Si2 | 3.848 | 10.333 | 76.5 | 2.97 | -74 |

* * *

# QMn2Si2 (I4/mmm), Q = Th, U, Np and Pu (±1.5 kcal/mol per atom)

| compound | a (Å) | c (Å) | volume per formula unit (Å³) | Q–Si distance (Å) | formation energy (kcal/mol) |
| --- | --- | --- | --- | --- | --- |
| ThMn2Si2 | 3.983 | 10.486 | 83.2 | 3.08 | -76 |
| UMn2Si2 | 3.888 | 10.306 | 77.9 | 3.00 | -60 |
| NpMn2Si2 | 3.892 | 10.400 | 78.8 | 3.00 | -59 |
| PuMn2Si2 | 3.894 | 10.467 | 79.3 | 3.01 | -65 |

* * *

# TMo2SbO9 (C2/c), T = Gd, Tb, Dy, Ho, Er and Tm (±0.03 eV/atom)

| compound | a (Å) | b (Å) | c (Å) | β (°) | T–O distance (Å) | formation energy (eV/atom) |
| --- | --- | --- | --- | --- | --- | --- |
| GdMo2SbO9 | 12.919 | 14.151 | 10.735 | 123.8 | 2.33 | -2.311 |
| TbMo2SbO9 | 12.889 | 14.098 | 10.708 | 123.9 | 2.32 | -2.315 |
| DyMo2SbO9 | 12.865 | 14.055 | 10.679 | 123.9 | 2.30 | -2.321 |
| HoMo2SbO9 | 12.842 | 14.016 | 10.650 | 123.9 | 2.29 | -2.323 |
| ErMo2SbO9 | 12.824 | 13.980 | 10.627 | 123.9 | 2.28 | -2.326 |
| TmMo2SbO9 | 12.803 | 13.946 | 10.604 | 123.9 | 2.27 | -2.319 |

* * *

# EMoO4F (P2_1/c), E = Dy, Ho, Er and Tm (±0.7 kcal/mol per atom)

compound: DyMoO4F, HoMoO4F, ErMoO4F, TmMoO4F
a (Å): 5.189, 5.174, 5.161, 5.147
b (Å): 12.274, 12.233, 12.200, 12.168
c (Å): 6.640, 6.615, 6.595, 6.570
β (°): 112.9, 113.1, 113.2, 113.2
E–F distance (Å): 2.22, 2.21, 2.21, 2.20
formation energy (kcal/mol): -482, -483, -484, -483

* * *

# LNbO2 (I-4m2), L = La, Ce, Nd, Sm and Er (±0.03 eV/atom)

- LaNbO2: a 6.280 Å, c 12.371 Å, L–O distance 2.42 Å, formation energy from the elements -2.340 eV/atom
- CeNbO2: a 6.217 Å, c 12.091 Å, L–O distance 2.39 Å, formation energy from the elements -2.418 eV/atom
- NdNbO2: a 6.189 Å, c 12.076 Å, L–O distance 2.37 Å, formation energy from the elements -2.402 eV/atom
- SmNbO2: a 6.149 Å, c 11.976 Å, L–O distance 2.34 Å, formation energy from the elements -2.429 eV/atom
- ErNbO2: a 6.059 Å, c 11.601 Å, L–O distance 2.24 Å, formation energy from the elements -2.486 eV/atom

* * *

# RNbO4 (C2/c), R = La, Ce, Pr, Nd, Sm, Eu, Gd, Tb, Dy, Ho, Er, Tm, Yb and Lu

compound	a (Å)	b (Å)	c (Å)	β (°)	volume per formula unit (Å³)	R–O distance (Å)	formation energy (eV/atom)
LaNbO4	7.263	11.434	5.160	130.1	81.9	2.44	-3.416
CeNbO4	7.191	11.313	5.131	130.1	79.9	2.41	-3.420
PrNbO4	7.157	11.253	5.119	130.2	78.7	2.39	-3.405
NdNbO4	7.132	11.191	5.112	130.4	77.7	2.38	-3.412
SmNbO4	7.082	11.096	5.092	130.6	76.0	2.35	-3.414
EuNbO4	7.068	11.064	5.087	130.7	75.4	2.34	-3.268
GdNbO4	7.046	11.022	5.078	130.8	74.7	2.33	-3.426
TbNbO4	7.014	10.969	5.064	130.8	73.7	2.32	-3.437
DyNbO4	6.993	10.939	5.055	130.9	73.0	2.30	-3.447
HoNbO4	6.976	10.897	5.047	131.0	72.3	2.29	-3.458
ErNbO4	6.959	10.867	5.038	131.1	71.8	2.29	-3.466
TmNbO4	6.939	10.830	5.029	131.2	71.1	2.28	-3.457
YbNbO4	6.930	10.798	5.024	131.3	70.6	2.27	-3.345
LuNbO4	6.912	10.770	5.017	131.3	70.1	2.26	-3.449